## Crystal structures (calculated, from a machine-learned potential, ±0.05 eV/atom)

### ZnCuMo2O8
Space group P1 (No. 1), 36 atoms in the conventional cell
Cell: a = 6.825 Å, b = 8.396 Å, c = 9.793 Å, α = 99.47 °, β = 106.24 °, γ = 101.03 °
Zn ×1 at 0.4644 0.3085 0.5080
Zn ×1 at 0.9616 0.8925 0.7138
Zn ×1 at 0.0353 0.1043 0.2852
Cu ×1 at 0.2439 0.6969 0.9049
Cu ×1 at 0.7571 0.3025 0.0932
Cu ×1 at 0.5346 0.6910 0.4930
Mo ×1 at 0.5100 0.0057 0.7548
Mo ×1 at 0.4864 0.9974 0.2351
Mo ×1 at 0.7007 0.6093 0.8444
Mo ×1 at 0.3048 0.3914 0.1650
Mo ×1 at 0.9786 0.6953 0.3769
Mo ×1 at 0.0230 0.3017 0.6266
O ×1 at 0.7689 0.3085 0.5347
O ×1 at 0.2353 0.6898 0.4681
O ×1 at 0.6426 0.8648 0.6744
O ×1 at 0.3498 0.1372 0.3127
O ×1 at 0.9912 0.8641 0.2917
O ×1 at 0.0081 0.1327 0.7121
O ×1 at 0.7556 0.4524 0.9293
O ×1 at 0.2581 0.5516 0.0836
O ×1 at 0.8465 0.7268 0.5126
O ×1 at 0.1445 0.2666 0.4865
O ×1 at 0.9547 0.7401 0.8544
O ×1 at 0.0463 0.2621 0.1439
O ×1 at 0.5262 0.8521 0.3375
O ×1 at 0.4678 0.1515 0.6513
O ×1 at 0.2629 0.8929 0.7523
O ×1 at 0.7370 0.1086 0.2393
O ×1 at 0.8488 0.5077 0.2467
O ×1 at 0.1545 0.4901 0.7568
O ×1 at 0.6684 0.1068 0.9322
O ×1 at 0.3282 0.8957 0.0574
O ×1 at 0.5509 0.5192 0.6591
O ×1 at 0.4499 0.4795 0.3561
O ×1 at 0.5483 0.7161 0.9259
O ×1 at 0.4552 0.2865 0.0804
Volume 171.5 Å³ per formula unit, formation energy -1.753 eV/atom

---

### Lu5Co4Ge10
Space group P4/mbm (No. 127), 38 atoms in the conventional cell
Cell: a = 12.523 Å, c = 4.107 Å
Lu ×2 at 0.5000 0.5000 0.0000
Lu ×4 at 0.1768 0.6768 0.5000
Lu ×4 at 0.3894 0.8894 0.5000
Co ×8 at 0.5251 0.7451 0.0000
Ge ×4 at 0.0694 0.5694 0.0000
Ge ×8 at 0.6996 0.6559 0.0000
Ge ×8 at 0.5057 0.6642 0.5000
Volume 322.0 Å³ per formula unit, formation energy -0.683 eV/atom

---

### CaMnAs2O7
Space group P2_1/c (No. 14), 44 atoms in the conventional cell
Cell: a = 7.508 Å, b = 9.052 Å, c = 9.566 Å, β = 112.38 °
Ca ×4 at 0.7614 0.0655 0.9127
Mn ×4 at 0.3040 0.9416 0.6865
As ×4 at 0.9277 0.7644 0.7391
As ×4 at 0.5264 0.7103 0.9606
O ×4 at 0.3757 0.7131 0.0505
O ×4 at 0.8471 0.5956 0.7449
O ×4 at 0.9500 0.8746 0.8837
O ×4 at 0.7551 0.8490 0.5790
O ×4 at 0.4790 0.9189 0.3284
O ×4 at 0.1269 0.7371 0.2012
O ×4 at 0.5339 0.6196 0.3959
Volume 150.3 Å³ per formula unit, formation energy -2.110 eV/atom

---

## Crystal structure

### Mg23Sm6C
Space group Fm-3m (No. 225), 120 atoms in the conventional cell
Cell: a = 14.262 Å
Sm ×24 at 0.0000 0.5000 0.3192
Mg ×32 at 0.1706 0.1706 0.8294
Mg ×32 at 0.8803 0.3803 0.1197
Mg ×24 at 0.2500 0.2500 0.0000
Mg ×4 at 0.0000 0.5000 0.0000
C ×4 at 0.0000 0.0000 0.0000
Volume 725.2 Å³ per formula unit, formation energy -0.111 eV/atom